Median bond lengths in relaxed crystals (computed, machine-learned potential)

| bond | neighbours | average length, median (Å) | average length, middle 80% (Å) | crystals | example |
| --- | --- | --- | --- | --- | --- |
| P(V)–S | 4 | 2.04 | 2.03–2.05 | 86 | Li6Zn3P4S16 |
| As(V)–S | 4 | 2.16 | 2.15–2.18 | 6 | K3NdAs2S8 |
| Sb(V)–S | 4 | 2.33 | 2.33–2.34 | 12 | Na3SbS4 |

* * *

Mixtures of solids and their lowest-energy products at 0 K

P2S5 + MoS2: no products of lower energy found
3 MgBr2 + 2 La = 3 Mg + 2 LaBr3   -2.43 ± 0.2 eV

* * *

Relaxed crystal structures (±0.03 eV/atom)

### Sr10P6SO24
Space group P-3 (No. 147), 41 atoms in the conventional cell
Cell: a = 9.769 Å, c = 7.174 Å
Sr ×6 at 0.9864 0.7419 0.7421; neighbours 7 O at 2.48–3.19 Å, 1 S at 3.01 Å
Sr ×2 at 0.6667 0.3333 0.4804; neighbours 9 O at 2.59–2.72 Å
Sr ×2 at 0.6667 0.3333 0.9784; neighbours 9 O at 2.48–3.25 Å
P ×6 at 0.3692 0.9705 0.7528; neighbours 4 O at 1.54 Å
S ×1 at 0.0000 0.0000 0.5000; neighbours 6 Sr at 3.01 Å
O ×6 at 0.4796 0.1504 0.7384; neighbours 1 P at 1.54 Å, 3 Sr at 2.50–2.74 Å
O ×6 at 0.1003 0.3815 0.5692; neighbours 1 P at 1.54 Å, 3 Sr at 2.48–2.79 Å
O ×6 at 0.0654 0.3105 0.9057; neighbours 1 P at 1.54 Å, 4 Sr at 2.56–3.25 Å
O ×6 at 0.1130 0.5776 0.7949; neighbours 1 P at 1.54 Å, 3 Sr at 2.48–2.72 Å
Volume 592.9 Å³ per formula unit, formation energy -3.258 eV/atom
Same arrangement of atoms: Ba10P6SO24

---

### Zn2Ta4P6S3O36
Space group P3c1 (No. 158), 102 atoms in the conventional cell
Cell: a = 8.568 Å, c = 22.025 Å
Ta ×2 at 0.3333 0.6667 0.6426; neighbours 6 O at 1.90–2.01 Å
Ta ×2 at 0.0000 0.0000 0.9780; neighbours 6 O at 1.94–1.98 Å
Ta ×2 at 0.6667 0.3333 0.0182; neighbours 6 O at 1.93–1.96 Å
Ta ×2 at 0.6667 0.3333 0.3069; neighbours 6 O at 1.93–2.01 Å
Zn ×2 at 0.3333 0.6667 0.3661; neighbours 6 O at 1.96–2.12 Å
Zn ×2 at 0.0000 0.0000 0.6906; neighbours 6 O at 2.01–2.13 Å
P ×6 at 0.2799 0.0033 0.5864; neighbours 4 O at 1.47–1.56 Å
P ×6 at 0.9518 0.3245 0.9136; neighbours 4 O at 1.47–1.57 Å
S ×6 at 0.6196 0.6663 0.2530; neighbours 4 O at 1.42–1.51 Å
O ×6 at 0.5132 0.6434 0.3056; neighbours 1 S at 1.42 Å, 1 Zn at 2.12 Å
O ×6 at 0.1346 0.6466 0.6966; neighbours 1 S at 1.51 Å, 1 Ta at 2.01 Å
O ×6 at 0.2193 0.0495 0.6427; neighbours 1 P at 1.47 Å, 1 Zn at 2.01 Å
O ×6 at 0.7946 0.9406 0.0332; neighbours 1 P at 1.54 Å, 1 Ta at 1.98 Å
O ×6 at 0.8683 0.3805 0.9647; neighbours 1 P at 1.53 Å, 1 Ta at 1.96 Å
O ×6 at 0.4660 0.3017 0.3558; neighbours 1 P at 1.57 Å, 1 Ta at 1.93 Å
O ×6 at 0.3053 0.4505 0.4064; neighbours 1 P at 1.47 Å, 1 Zn at 1.96 Å
O ×6 at 0.3192 0.8459 0.5960; neighbours 1 P at 1.56 Å, 1 Ta at 1.90 Å
O ×6 at 0.0434 0.8316 0.7511; neighbours 1 S at 1.43 Å, 1 Zn at 2.13 Å
O ×6 at 0.9180 0.1338 0.9294; neighbours 1 P at 1.55 Å, 1 Ta at 1.94 Å
O ×6 at 0.7052 0.1650 0.0651; neighbours 1 P at 1.54 Å, 1 Ta at 1.93 Å
O ×6 at 0.6509 0.5076 0.2497; neighbours 1 S at 1.51 Å, 1 Ta at 2.01 Å
Volume 700.1 Å³ per formula unit, formation energy -2.388 eV/atom

---

### ZnTaPS2O12
Space group Cc (No. 9), 204 atoms in the conventional cell
Cell: a = 14.424 Å, b = 8.366 Å, c = 23.601 Å, β = 90.06 °
Ta ×4 at 0.5056 0.4969 0.3493; neighbours 6 O at 1.87–2.08 Å
Ta ×4 at 0.1647 0.4974 0.0162; neighbours 6 O at 1.87–2.06 Å
Ta ×4 at 0.8338 0.4989 0.6826; neighbours 6 O at 1.91–2.01 Å
Zn ×4 at 0.0053 0.9766 0.6502; neighbours 6 O at 1.95–2.21 Å
Zn ×4 at 0.1705 0.5019 0.3179; neighbours 6 O at 1.95–2.15 Å
Zn ×4 at 0.8287 0.4980 0.9831; neighbours 6 O at 1.93–2.17 Å
P ×4 at 0.1437 0.8452 0.7485; neighbours 4 O at 1.47–1.60 Å
P ×4 at 0.1728 0.7861 0.4140; neighbours 4 O at 1.48–1.59 Å
P ×4 at 0.9709 0.3577 0.0795; neighbours 4 O at 1.48–1.60 Å
S ×4 at 0.9997 0.2820 0.7498; neighbours 4 O at 1.43–1.52 Å
S ×4 at 0.8569 0.8544 0.7488; neighbours 4 O at 1.43–1.52 Å
S ×4 at 0.0245 0.3560 0.4163; neighbours 4 O at 1.42–1.51 Å
S ×4 at 0.3134 0.3575 0.4168; neighbours 4 O at 1.43–1.51 Å
S ×4 at 0.8330 0.7903 0.0841; neighbours 4 O at 1.42–1.51 Å
S ×4 at 0.6865 0.3583 0.0839; neighbours 4 O at 1.43–1.52 Å
O ×4 at 0.0368 0.1788 0.7074; neighbours 1 S at 1.43 Å, 1 Zn at 2.21 Å
O ×4 at 0.3897 0.4556 0.7040; neighbours 1 S at 1.43 Å, 1 Zn at 2.10 Å
O ×4 at 0.0748 0.8390 0.7020; neighbours 1 P at 1.48 Å, 1 Zn at 1.95 Å
O ×4 at 0.9663 0.8137 0.3004; neighbours 1 S at 1.52 Å, 1 Ta at 2.00 Å
O ×4 at 0.6021 0.5488 0.2991; neighbours 1 P at 1.60 Å, 1 Ta at 1.88 Å
O ×4 at 0.9179 0.1361 0.2998; neighbours 1 S at 1.49 Å, 1 Ta at 2.08 Å
O ×4 at 0.2050 0.6841 0.3668; neighbours 1 P at 1.48 Å, 1 Zn at 1.98 Å
O ×4 at 0.0534 0.4619 0.3722; neighbours 1 S at 1.43 Å, 1 Zn at 2.15 Å
O ×4 at 0.2415 0.3522 0.3748; neighbours 1 S at 1.43 Å, 1 Zn at 2.10 Å
O ×4 at 0.1453 0.3233 0.9666; neighbours 1 P at 1.59 Å, 1 Ta at 1.89 Å
O ×4 at 0.2796 0.5581 0.9691; neighbours 1 S at 1.50 Å, 1 Ta at 2.06 Å
O ×4 at 0.0932 0.6435 0.9646; neighbours 1 S at 1.51 Å, 1 Ta at 2.01 Å
O ×4 at 0.8634 0.6973 0.0369; neighbours 1 S at 1.43 Å, 1 Zn at 2.15 Å
O ×4 at 0.7133 0.4714 0.0414; neighbours 1 S at 1.43 Å, 1 Zn at 2.17 Å
O ×4 at 0.9001 0.3655 0.0342; neighbours 1 P at 1.48 Å, 1 Zn at 1.93 Å
O ×4 at 0.8000 0.3143 0.6321; neighbours 1 S at 1.51 Å, 1 Ta at 2.01 Å
O ×4 at 0.9362 0.5460 0.6329; neighbours 1 P at 1.58 Å, 1 Ta at 1.93 Å
O ×4 at 0.7532 0.6359 0.6335; neighbours 1 S at 1.52 Å, 1 Ta at 2.00 Å
O ×4 at 0.3991 0.5971 0.6043; neighbours 1 S at 1.42 Å, 1 Zn at 2.13 Å
O ×4 at 0.0028 0.8043 0.5948; neighbours 1 P at 1.48 Å, 1 Zn at 1.95 Å
O ×4 at 0.0934 0.1227 0.6038; neighbours 1 S at 1.43 Å, 1 Zn at 2.08 Å
O ×4 at 0.0762 0.8637 0.3965; neighbours 1 P at 1.59 Å, 1 Ta at 1.87 Å
O ×4 at 0.0308 0.1855 0.3960; neighbours 1 S at 1.51 Å, 1 Ta at 1.96 Å
O ×4 at 0.3917 0.4620 0.3962; neighbours 1 S at 1.51 Å, 1 Ta at 2.00 Å
O ×4 at 0.0599 0.5929 0.2680; neighbours 1 S at 1.43 Å, 1 Zn at 2.12 Å
O ×4 at 0.1756 0.3095 0.2713; neighbours 1 P at 1.47 Å, 1 Zn at 1.95 Å
O ×4 at 0.2617 0.6190 0.2624; neighbours 1 S at 1.43 Å, 1 Zn at 2.10 Å
O ×4 at 0.2449 0.3775 0.0679; neighbours 1 S at 1.51 Å, 1 Ta at 1.96 Å
O ×4 at 0.1980 0.6914 0.0622; neighbours 1 S at 1.50 Å, 1 Ta at 2.01 Å
O ×4 at 0.0595 0.4583 0.0600; neighbours 1 P at 1.60 Å, 1 Ta at 1.87 Å
O ×4 at 0.7346 0.5839 0.9332; neighbours 1 P at 1.48 Å, 1 Zn at 1.93 Å
O ×4 at 0.8502 0.2968 0.9301; neighbours 1 S at 1.43 Å, 1 Zn at 2.12 Å
O ×4 at 0.9330 0.6165 0.9366; neighbours 1 S at 1.42 Å, 1 Zn at 2.11 Å
O ×4 at 0.9105 0.3556 0.7288; neighbours 1 S at 1.51 Å, 1 Ta at 1.96 Å
O ×4 at 0.8666 0.6809 0.7304; neighbours 1 S at 1.52 Å, 1 Ta at 1.95 Å
O ×4 at 0.7298 0.4469 0.7289; neighbours 1 P at 1.58 Å, 1 Ta at 1.91 Å
Volume 237.3 Å³ per formula unit, formation energy -2.056 eV/atom

---

### YZrPS2O12
Space group Cc (No. 9), 204 atoms in the conventional cell
Cell: a = 15.634 Å, b = 9.019 Å, c = 22.951 Å, β = 90.24 °
Y ×4 at 0.0010 0.0011 0.6382; neighbours 6 O at 2.15–2.25 Å
Y ×4 at 0.1684 0.5068 0.3046; neighbours 6 O at 2.11–2.29 Å
Y ×4 at 0.3282 0.0014 0.9713; neighbours 6 O at 2.12–2.29 Å
Zr ×4 at 0.4999 0.4992 0.3554; neighbours 6 O at 2.00–2.14 Å
Zr ×4 at 0.1662 0.4971 0.0220; neighbours 6 O at 2.01–2.13 Å
Zr ×4 at 0.3305 0.0154 0.6887; neighbours 6 O at 1.97–2.19 Å
P ×4 at 0.3658 0.3491 0.7490; neighbours 4 O at 1.50–1.56 Å
P ×4 at 0.1551 0.7813 0.4163; neighbours 4 O at 1.50–1.55 Å
P ×4 at 0.1961 0.8419 0.0826; neighbours 4 O at 1.50–1.56 Å
S ×4 at 0.4876 0.7849 0.7498; neighbours 4 O at 1.45–1.48 Å
S ×4 at 0.1471 0.8755 0.7514; neighbours 4 O at 1.45–1.48 Å
S ×4 at 0.0304 0.3433 0.4167; neighbours 4 O at 1.44–1.48 Å
S ×4 at 0.3126 0.3746 0.4170; neighbours 4 O at 1.45–1.48 Å
S ×4 at 0.3234 0.2784 0.0836; neighbours 4 O at 1.45–1.48 Å
S ×4 at 0.4803 0.8752 0.0832; neighbours 4 O at 1.44–1.48 Å
O ×4 at 0.0103 0.1935 0.7003; neighbours 1 S at 1.45 Å, 1 Y at 2.25 Å
O ×4 at 0.4049 0.4127 0.6950; neighbours 1 P at 1.50 Å, 1 Y at 2.15 Å
O ×4 at 0.0958 0.8960 0.6994; neighbours 1 S at 1.45 Å, 1 Y at 2.25 Å
O ×4 at 0.4762 0.3089 0.3022; neighbours 1 S at 1.48 Å, 1 Zr at 2.14 Å
O ×4 at 0.1065 0.0521 0.3022; neighbours 1 S at 1.48 Å, 1 Zr at 2.12 Å
O ×4 at 0.4247 0.6201 0.3021; neighbours 1 P at 1.55 Å, 1 Zr at 2.01 Å
O ×4 at 0.1690 0.6868 0.3632; neighbours 1 P at 1.50 Å, 1 Y at 2.11 Å
O ×4 at 0.0669 0.4088 0.3651; neighbours 1 S at 1.44 Å, 1 Y at 2.29 Å
O ×4 at 0.2574 0.3859 0.3664; neighbours 1 S at 1.45 Å, 1 Y at 2.26 Å
O ×4 at 0.1429 0.3207 0.9702; neighbours 1 P at 1.55 Å, 1 Zr at 2.02 Å
O ×4 at 0.2713 0.5583 0.9684; neighbours 1 S at 1.48 Å, 1 Zr at 2.13 Å
O ×4 at 0.0855 0.6284 0.9683; neighbours 1 S at 1.48 Å, 1 Zr at 2.12 Å
O ×4 at 0.3417 0.1960 0.0310; neighbours 1 S at 1.45 Å, 1 Y at 2.24 Å
O ×4 at 0.2380 0.9144 0.0311; neighbours 1 P at 1.50 Å, 1 Y at 2.12 Å
O ×4 at 0.4294 0.9000 0.0315; neighbours 1 S at 1.44 Å, 1 Y at 2.29 Å
O ×4 at 0.3092 0.8216 0.6332; neighbours 1 S at 1.47 Å, 1 Zr at 2.19 Å
O ×4 at 0.4384 0.0601 0.6350; neighbours 1 S at 1.48 Å, 1 Zr at 2.13 Å
O ×4 at 0.2531 0.1301 0.6376; neighbours 1 P at 1.56 Å, 1 Zr at 1.97 Å
O ×4 at 0.3936 0.6206 0.5955; neighbours 1 S at 1.45 Å, 1 Y at 2.22 Å
O ×4 at 0.4959 0.2820 0.5917; neighbours 1 S at 1.45 Å, 1 Y at 2.25 Å
O ×4 at 0.1075 0.0994 0.5934; neighbours 1 P at 1.50 Å, 1 Y at 2.15 Å
O ×4 at 0.0723 0.8723 0.4076; neighbours 1 P at 1.55 Å, 1 Zr at 2.00 Å
O ×4 at 0.0269 0.1800 0.4096; neighbours 1 S at 1.48 Å, 1 Zr at 2.09 Å
O ×4 at 0.3928 0.4575 0.4074; neighbours 1 S at 1.48 Å, 1 Zr at 2.09 Å
O ×4 at 0.0541 0.6052 0.2600; neighbours 1 S at 1.45 Å, 1 Y at 2.24 Å
O ×4 at 0.1595 0.2810 0.2627; neighbours 1 S at 1.45 Å, 1 Y at 2.26 Å
O ×4 at 0.2773 0.5908 0.2596; neighbours 1 P at 1.51 Å, 1 Y at 2.13 Å
O ×4 at 0.2440 0.3657 0.0755; neighbours 1 S at 1.48 Å, 1 Zr at 2.09 Å
O ×4 at 0.1927 0.6729 0.0725; neighbours 1 P at 1.54 Å, 1 Zr at 2.01 Å
O ×4 at 0.0635 0.4524 0.0774; neighbours 1 S at 1.48 Å, 1 Zr at 2.09 Å
O ×4 at 0.2295 0.1150 0.9259; neighbours 1 P at 1.51 Å, 1 Y at 2.12 Å
O ×4 at 0.3336 0.7797 0.9279; neighbours 1 S at 1.45 Å, 1 Y at 2.24 Å
O ×4 at 0.4449 0.1004 0.9270; neighbours 1 S at 1.45 Å, 1 Y at 2.27 Å
O ×4 at 0.4059 0.8612 0.7387; neighbours 1 S at 1.47 Å, 1 Zr at 2.15 Å
O ×4 at 0.3608 0.1775 0.7421; neighbours 1 P at 1.56 Å, 1 Zr at 1.97 Å
O ×4 at 0.2312 0.9473 0.7437; neighbours 1 S at 1.48 Å, 1 Zr at 2.10 Å
Volume 269.7 Å³ per formula unit, formation energy -2.585 eV/atom

* * *

Mixtures of solids and their lowest-energy products at 0 K

6 P2S3 + 2 Gd2S3 -> P4S3 + P4S5 + 4 GdPS4   -2.24 ± 0.9 eV
CaSe + CdSe: no products of lower energy found

* * *

Li3PS4 polymorphs (±5 kJ/mol)

A) Pnma, 157.6 Å³ per formula unit, relative energy 3.3 kJ/mol; a = 12.966 Å, b = 7.960 Å, c = 6.109 Å
   Li (0.669, 0.533, 0.883): 4 S at 2.42–2.46 Å
   Li (0.000, 0.500, 0.000): 4 S at 2.46–2.54 Å
   P (0.911, 0.750, 0.649): 4 S at 2.03–2.07 Å
   S (0.901, 0.750, 0.317): 1 P at 2.03 Å, 2 Li at 2.46 Å
   S (0.060, 0.750, 0.774): 1 P at 2.07 Å, 4 Li at 2.43–2.54 Å
   S (0.847, 0.535, 0.767): 1 P at 2.04 Å, 3 Li at 2.42–2.46 Å

B) I-42m, 152.6 Å³ per formula unit, relative energy 0.0 kJ/mol; a = 5.510 Å, c = 10.052 Å
   Li (0.000, 0.000, 0.500): 4 S at 2.52 Å
   Li (0.500, 0.000, 0.750): 4 S at 2.38 Å
   P (0.000, 0.000, 0.000): 4 S at 2.04 Å
   S (0.214, 0.786, 0.883): 1 P at 2.04 Å, 3 Li at 2.38–2.52 Å

C) Pnma, 157.4 Å³ per formula unit, relative energy 10.9 kJ/mol; a = 13.279 Å, b = 7.804 Å, c = 6.075 Å
   Li (0.342, 0.004, 0.200): 4 S at 2.34–2.46 Å
   Li (0.072, 0.750, 0.276): 4 S at 2.37–2.60 Å
   P (0.094, 0.250, 0.191): 4 S at 2.03 Å
   S (0.904, 0.750, 0.145): 1 P at 2.05 Å, 3 Li at 2.34–2.37 Å
   S (0.166, 0.465, 0.299): 1 P at 2.04 Å, 3 Li at 2.42–2.55 Å
   S (0.949, 0.250, 0.299): 1 P at 2.03 Å, 3 Li at 2.39–2.60 Å